Lowest-energy products of mixtures of solids, 0 K (computed, from a machine-learned potential)

Mg3N2 + YN: no products of lower energy found
LaN + DyN: no products of lower energy found

MnSe + La2Se3: no products of lower energy found
SrSe + PuSe2: no products of lower energy found